Crystal structures of La3Tl (computed, from a machine-learned potential, ±0.6 kcal/mol)

A) I4/mmm, 126.3 Å³ per formula unit, energy above the lowest 1.7 kcal/mol
   La: 12 La at 3.49–4.94 Å, 4 Tl at 3.58 Å
   La: 4 Tl at 3.49 Å, 12 La at 3.58–4.94 Å
   Tl: 12 La at 3.49–3.58 Å
B) Pm-3m, 126.7 Å³ per formula unit, energy above the lowest 0.0 kcal/mol
   La: 14 La at 3.55–5.02 Å, 4 Tl at 3.55 Å
   Tl: 12 La at 3.55 Å

---

Crystal structures of La3U2O10 (±7 meV/atom)

a) P-1, 208.7 Å³ per formula unit, energy above the lowest 0 meV/atom
   La: 8 O at 2.33–2.57 Å
   U: 8 O at 2.07–2.48 Å
   O: 0 to 3 U at 2.07–2.48 Å, 1 to 4 La at 2.33–2.57 Å
b) Cm, 208.4 Å³ per formula unit, energy above the lowest 21 meV/atom
   La: 8 O at 2.42–2.50 Å
   U: 8 O at 2.13–2.50 Å
   O: 1 to 2 U at 2.13–2.50 Å, 2 to 3 La at 2.42–2.50 Å

---

Crystal structures of La3YFe4As4O4 (±10 kJ/mol)

1) Pmm2, 272.1 Å³ per formula unit, energy above the lowest 1.1 kJ/mol; a = 3.988 Å, b = 7.973 Å, c = 8.557 Å
   La: 4 O at 2.35–2.38 Å, 4 As at 3.30–3.35 Å, 4 Fe at 3.61–3.69 Å
   Y: 4 O at 2.22–2.24 Å, 4 As at 3.34 Å, 4 Fe at 3.69 Å
   Fe: 4 As at 2.37–2.40 Å, 4 Fe at 2.81 Å, 2 to 4 La at 3.61–3.69 Å, 0 to 2 Y at 3.69 Å
   As: 4 Fe at 2.37–2.40 Å, 2 to 4 La at 3.30–3.35 Å, 0 to 2 Y at 3.34 Å
   O: 0 to 2 Y at 2.22–2.24 Å, 2 to 4 La at 2.35–2.38 Å

2) P4mm, 271.7 Å³ per formula unit, energy above the lowest 0.0 kJ/mol; a = 3.984 Å, c = 17.119 Å
   La: 4 O at 2.35 Å, 4 to 5 As at 3.33–3.99 Å, 4 Fe at 3.68–3.71 Å
   Y: 4 O at 2.24 Å, 4 As at 3.28 Å, 4 Fe at 3.58 Å
   Fe: 4 As at 2.37–2.39 Å, 4 Fe at 2.82 Å, 0 to 2 Y at 3.58 Å, 2 to 4 La at 3.68–3.71 Å
   As: 4 Fe at 2.37–2.39 Å, 1 to 4 La at 3.33–3.99 Å, 0 to 4 Y at 3.28 Å
   O: 2 to 4 La at 2.35 Å, 0 to 2 Y at 2.24 Å

---

Crystal structures of La3Zr (±3 kJ/mol)

a) Pm-3m, 129.1 Å³ per formula unit, energy above the lowest 0.0 kJ/mol; a = 5.054 Å
   La (0.500, 0.000, 0.000): 14 La at 3.57–5.05 Å, 4 Zr at 3.57 Å
   Zr (0.500, 0.500, 0.500): 12 La at 3.57 Å

b) P6_3/mmc, 132.0 Å³ per formula unit, energy above the lowest 0.8 kJ/mol; a = 7.253 Å, c = 5.793 Å
   La (0.347, 0.174, 0.750): 12 La at 3.47–5.02 Å, 4 Zr at 3.52–3.63 Å
   Zr (0.667, 0.333, 0.250): 12 La at 3.52–3.63 Å